Relaxed crystal structures (calculated, ±0.03 eV/atom)

KInP2Se6
Space group P2_1/c (No. 14), 40 atoms in the conventional cell
Cell: a = 7.417 Å, b = 6.466 Å, c = 22.723 Å, β = 100.16 °
K ×4 at 0.8322 0.5141 0.2787; neighbours 10 Se at 3.28–4.22 Å
In ×4 at 0.5893 0.2511 0.0462; neighbours 6 Se at 2.67–2.82 Å
P ×4 at 0.5890 0.7553 0.1325; neighbours 3 Se at 2.13–2.23 Å, 1 P at 2.24 Å
P ×4 at 0.8431 0.7483 0.0922; neighbours 3 Se at 2.13–2.24 Å, 1 P at 2.24 Å
Se ×4 at 0.0829 0.5724 0.4188; neighbours 1 P at 2.19 Å, 1 In at 2.68 Å, 1 K at 3.41 Å
Se ×4 at 0.6215 0.4138 0.4342; neighbours 1 P at 2.23 Å, 2 In at 2.76–2.81 Å, 1 K at 4.16 Å
Se ×4 at 0.7571 0.5878 0.0044; neighbours 1 P at 2.24 Å, 2 In at 2.76–2.82 Å
Se ×4 at 0.6360 0.9308 0.2133; neighbours 1 P at 2.13 Å, 4 K at 3.29–4.22 Å
Se ×4 at 0.5311 0.4286 0.1475; neighbours 1 P at 2.19 Å, 1 In at 2.67 Å, 1 K at 3.44 Å
Se ×4 at 0.0505 0.5804 0.1495; neighbours 1 P at 2.13 Å, 3 K at 3.28–4.04 Å
Volume 268.2 Å³ per formula unit, formation energy −0.530 eV/atom

TiNbP3O12
Space group R3c (No. 161), 102 atoms in the conventional cell
Cell: a = 8.577 Å, c = 21.881 Å
Ti ×6 at 0.0000 0.0000 0.6415; neighbours 6 O at 1.90–1.94 Å
Nb ×6 at 0.0000 0.0000 0.3604; neighbours 6 O at 1.93–1.97 Å
P ×18 at 0.0479 0.6585 0.4161; neighbours 4 O at 1.51–1.55 Å
O ×18 at 0.1352 0.6330 0.3601; neighbours 1 P at 1.51 Å, 1 Ti at 1.94 Å
O ×18 at 0.8628 0.3609 0.6396; neighbours 1 P at 1.53 Å, 1 Nb at 1.97 Å
O ×18 at 0.9663 0.1630 0.5920; neighbours 1 P at 1.51 Å, 1 Ti at 1.90 Å
O ×18 at 0.0280 0.8270 0.4082; neighbours 1 P at 1.55 Å, 1 Nb at 1.93 Å
Volume 232.4 Å³ per formula unit, formation energy −2.742 eV/atom
Same arrangement of atoms: ZrNbP3O12, NbGeP3O12, TiTaP3O12, MgZrS3O12

C
Space group R-3m (No. 166), 30 atoms in the conventional cell
Cell: a = 2.508 Å, c = 30.958 Å
C ×6 at 0.6667 0.3333 0.9080; neighbours 4 C at 1.54–1.56 Å
C ×6 at 0.0000 0.0000 0.8416; neighbours 4 C at 1.54 Å
C ×6 at 0.3333 0.6667 0.7753; neighbours 4 C at 1.54 Å
C ×6 at 0.3333 0.6667 0.6915; neighbours 4 C at 1.54 Å
C ×6 at 0.6667 0.3333 0.7082; neighbours 4 C at 1.54–1.56 Å
Volume 5.6 Å³ per formula unit, formation energy 0.018 eV/atom

AsI2F6
Space group P1 (No. 1), 18 atoms in the conventional cell
Cell: a = 7.215 Å, b = 7.244 Å, c = 7.451 Å, α = 77.74 °, β = 78.03 °, γ = 69.32 °
As ×1 at 0.5468 0.0678 0.6141; neighbours 5 F at 1.73–1.81 Å, 1 As at 2.43 Å
As ×1 at 0.4311 0.9538 0.3866; neighbours 5 F at 1.73–1.81 Å, 1 As at 2.43 Å
I ×1 at 0.1576 0.6468 0.2843; neighbours 2 F at 1.91–2.34 Å, 1 I at 2.63 Å
I ×1 at 0.8472 0.2613 0.0768; neighbours 1 I at 2.63 Å
I ×1 at 0.8539 0.3421 0.7149; neighbours 2 F at 1.91–2.34 Å, 1 I at 2.63 Å
I ×1 at 0.2376 0.6581 0.9221; neighbours 1 I at 2.63 Å
F ×1 at 0.4361 0.1562 0.2160; neighbours 1 As at 1.73 Å
F ×1 at 0.9999 0.4737 0.3239; neighbours 1 I at 1.91 Å
F ×1 at 0.7678 0.0868 0.4654; neighbours 1 As at 1.77 Å
F ×1 at 0.4359 0.3214 0.5395; neighbours 1 As at 1.74 Å
F ×1 at 0.6405 0.1487 0.7813; neighbours 1 As at 1.81 Å, 1 I at 2.34 Å
F ×1 at 0.6712 0.8153 0.2995; neighbours 1 As at 1.74 Å
F ×1 at 0.0262 0.5008 0.6741; neighbours 1 I at 1.91 Å
F ×1 at 0.4036 0.7367 0.5379; neighbours 1 As at 1.78 Å
F ×1 at 0.3401 0.0706 0.7815; neighbours 1 As at 1.73 Å
F ×1 at 0.3492 0.8614 0.2191; neighbours 1 As at 1.81 Å, 1 I at 2.34 Å
F ×1 at 0.1772 0.0711 0.4550; neighbours 1 As at 1.74 Å
F ×1 at 0.6783 0.8274 0.7078; neighbours 1 As at 1.74 Å
Volume 176.1 Å³ per formula unit, formation energy −1.543 eV/atom

MgNi2Mn4O8
Space group C2 (No. 5), 30 atoms in the conventional cell
Cell: a = 8.521 Å, b = 8.542 Å, c = 5.996 Å, β = 131.34 °
Mg ×2 at 0.5000 0.9854 0.0000; neighbours 4 O at 1.92–2.01 Å
Mn ×2 at 0.5000 0.5614 0.5000; neighbours 4 O at 2.06–2.09 Å
Mn ×2 at 0.5000 0.6760 0.0000; neighbours 6 O at 1.98–2.59 Å
Mn ×4 at 0.7370 0.8900 0.7359; neighbours 6 O at 1.94–2.40 Å
Ni ×4 at 0.4968 0.1933 0.7182; neighbours 5 O at 1.94–2.19 Å
O ×4 at 0.7020 0.1152 0.6999; neighbours 2 Mn at 1.94–1.98 Å, 2 Ni at 1.94–2.00 Å
O ×4 at 0.5218 0.8568 0.7594; neighbours 1 Mg at 1.92 Å, 3 Mn at 1.95–2.26 Å
O ×4 at 0.5333 0.4185 0.2572; neighbours 4 Mn at 1.95–2.59 Å, 1 Ni at 1.96 Å
O ×4 at 0.7043 0.1642 0.2015; neighbours 2 Mn at 1.97–2.09 Å, 1 Mg at 2.01 Å, 2 Ni at 2.08–2.19 Å
Volume 163.8 Å³ per formula unit, formation energy −1.795 eV/atom

K2AlAuBr6
Space group Fm-3m (No. 225), 40 atoms in the conventional cell
Cell: a = 10.521 Å
K ×8 at 0.7500 0.2500 0.7500; neighbours 12 Br at 3.72 Å
Al ×4 at 0.5000 0.5000 0.5000; neighbours 6 Br at 2.49 Å
Au ×4 at 0.0000 0.0000 0.0000; neighbours 6 Br at 2.77 Å
Br ×24 at 0.7365 0.0000 0.0000; neighbours 1 Al at 2.49 Å, 1 Au at 2.77 Å, 4 K at 3.72 Å
Volume 291.1 Å³ per formula unit, formation energy −1.212 eV/atom
Same arrangement of atoms: Rb2AgCeI6, Ba2CoUO6, Rb2AgMoCl6, Rb2AgLuCl6